## Crystal structure (computed, from a machine-learned potential, ±3 kJ/mol per atom)

SrNi2Nd3O8
Space group Amm2 (No. 38), 28 atoms in the conventional cell
Cell: a = 5.327 Å, b = 5.299 Å, c = 12.345 Å
Sr ×2 at 0.5000 0.0000 0.1420; neighbours 9 O at 2.38–2.70 Å
Nd ×2 at 0.0000 0.5000 0.1363; neighbours 9 O at 2.27–2.71 Å
Nd ×2 at 0.0000 0.0000 0.3603; neighbours 9 O at 2.28–2.70 Å
Nd ×2 at 0.5000 0.5000 0.3633; neighbours 9 O at 2.29–2.72 Å
Ni ×2 at 0.5000 0.5000 0.0034; neighbours 6 O at 1.92–2.15 Å
Ni ×2 at 0.0000 0.0000 0.0040; neighbours 6 O at 1.84–2.27 Å
O ×2 at 0.0000 0.5000 0.3198; neighbours 5 Nd at 2.27–2.72 Å, 1 Ni at 2.27 Å
O ×2 at 0.5000 0.0000 0.3350; neighbours 1 Ni at 2.08 Å, 1 Sr at 2.38 Å, 4 Nd at 2.67 Å
O ×2 at 0.5000 0.5000 0.1775; neighbours 1 Ni at 2.15 Å, 3 Nd at 2.29–2.71 Å, 2 Sr at 2.69 Å
O ×2 at 0.0000 0.0000 0.1756; neighbours 1 Ni at 2.12 Å, 3 Nd at 2.28–2.69 Å, 2 Sr at 2.70 Å
O ×8 at 0.7601 0.7499 0.4956; neighbours 2 Ni at 1.84–1.92 Å, 3 Nd at 2.49–2.53 Å, 1 Sr at 2.63 Å
Volume 174.3 Å³ per formula unit, formation energy -3854 kJ/mol

---

## Crystal structures (±1.2 kcal/mol per atom)

CrPO4
Space group P-1 (No. 2), 24 atoms in the conventional cell
Cell: a = 6.131 Å, b = 6.241 Å, c = 8.782 Å, α = 82.57 °, β = 69.66 °, γ = 82.42 °
Cr ×2 at 0.8860 0.9463 0.2891; neighbours 6 O at 1.88–2.44 Å
Cr ×2 at 0.3122 0.1768 0.9874; neighbours 6 O at 1.90–2.06 Å
P ×2 at 0.2840 0.8999 0.3399; neighbours 4 O at 1.50–1.61 Å
P ×2 at 0.2144 0.7119 0.9625; neighbours 4 O at 1.49–1.57 Å
O ×2 at 0.4545 0.1707 0.7485; neighbours 1 P at 1.55 Å, 2 Cr at 1.98–2.44 Å
O ×2 at 0.7353 0.5211 0.9877; neighbours 1 P at 1.49 Å, 1 Cr at 1.90 Å
O ×2 at 0.8859 0.2670 0.6434; neighbours 1 P at 1.53 Å, 1 Cr at 1.99 Å
O ×2 at 0.9693 0.8047 0.0769; neighbours 1 P at 1.57 Å, 2 Cr at 1.98–2.04 Å
O ×2 at 0.1801 0.0877 0.2335; neighbours 1 P at 1.61 Å, 2 Cr at 1.99–2.06 Å
O ×2 at 0.6180 0.1462 0.0058; neighbours 1 P at 1.56 Å, 2 Cr at 1.92–2.00 Å
O ×2 at 0.2283 0.7673 0.7882; neighbours 1 P at 1.50 Å, 1 Cr at 1.96 Å
O ×2 at 0.7288 0.0160 0.5045; neighbours 1 P at 1.50 Å, 1 Cr at 1.88 Å
Volume 77.8 Å³ per formula unit, formation energy -328 kcal/mol

MgFe12O12F12
Space group Pm (No. 6), 37 atoms in the conventional cell
Cell: a = 9.389 Å, b = 3.031 Å, c = 14.243 Å, β = 91.45 °
Mg ×1 at 0.7624 0.0000 0.6631; neighbours 3 F at 1.93–2.09 Å, 3 O at 1.95–2.02 Å
Fe ×1 at 0.9989 0.0000 0.0083; neighbours 5 O at 1.93–1.99 Å, 1 F at 2.19 Å
Fe ×1 at 0.0171 0.0000 0.3272; neighbours 3 O at 1.89–1.93 Å, 3 F at 2.05–2.13 Å
Fe ×1 at 0.0536 0.0000 0.6575; neighbours 6 F at 1.91–2.22 Å
Fe ×1 at 0.2207 0.5000 0.1650; neighbours 3 O at 1.87–1.91 Å, 3 F at 2.06–2.13 Å
Fe ×1 at 0.2582 0.5000 0.4710; neighbours 3 O at 1.86–1.89 Å, 3 F at 2.06–2.17 Å
Fe ×1 at 0.2450 0.5000 0.8691; neighbours 3 O at 1.84–1.88 Å, 3 F at 2.18–2.29 Å
Fe ×1 at 0.4984 0.0000 0.3337; neighbours 3 O at 1.91–1.94 Å, 3 F at 2.01–2.05 Å
Fe ×1 at 0.4971 0.0000 0.0096; neighbours 4 O at 1.92–1.96 Å, 2 F at 2.07 Å
Fe ×1 at 0.4873 0.0000 0.6716; neighbours 3 F at 1.99–2.06 Å, 3 O at 2.06–2.35 Å
Fe ×1 at 0.7470 0.5000 0.1483; neighbours 3 O at 1.85–1.90 Å, 3 F at 2.16–2.19 Å
Fe ×1 at 0.7292 0.5000 0.4820; neighbours 3 O at 1.85–1.93 Å, 3 F at 2.03–2.34 Å
Fe ×1 at 0.7033 0.5000 0.8535; neighbours 3 O at 1.78–1.96 Å, 2 F at 2.04 Å
O ×1 at 0.0958 0.5000 0.2691; neighbours 3 Fe at 1.89–1.91 Å
O ×1 at 0.0817 0.5000 0.9376; neighbours 3 Fe at 1.84–1.99 Å
O ×1 at 0.1480 0.0000 0.1041; neighbours 3 Fe at 1.87–1.93 Å
O ×1 at 0.1521 0.0000 0.4320; neighbours 3 Fe at 1.89–1.93 Å
O ×1 at 0.3429 0.0000 0.9147; neighbours 3 Fe at 1.88–1.96 Å
O ×1 at 0.4084 0.5000 0.3885; neighbours 3 Fe at 1.86–1.91 Å
O ×1 at 0.5833 0.5000 0.9487; neighbours 3 Fe at 1.78–1.93 Å
O ×1 at 0.6474 0.5000 0.6052; neighbours 3 Fe at 1.93–2.35 Å, 2 Mg at 2.02 Å
O ×1 at 0.6407 0.0000 0.1075; neighbours 3 Fe at 1.90–1.92 Å
O ×1 at 0.6544 0.0000 0.4257; neighbours 3 Fe at 1.85–1.94 Å
O ×1 at 0.6457 0.0000 0.7741; neighbours 1 Mg at 1.95 Å, 3 Fe at 1.96–2.06 Å
O ×1 at 0.8934 0.5000 0.0639; neighbours 3 Fe at 1.85–1.99 Å
F ×1 at 0.1474 0.5000 0.5944; neighbours 3 Fe at 1.98–2.06 Å
F ×1 at 0.1506 0.0000 0.7769; neighbours 3 Fe at 1.91–2.18 Å
F ×1 at 0.3486 0.0000 0.2304; neighbours 3 Fe at 2.01–2.13 Å
F ×1 at 0.3673 0.0000 0.5542; neighbours 3 Fe at 1.99–2.17 Å
F ×1 at 0.3930 0.5000 0.0786; neighbours 3 Fe at 2.06 Å
F ×1 at 0.3793 0.5000 0.7368; neighbours 3 Fe at 2.06–2.29 Å
F ×1 at 0.5999 0.5000 0.2650; neighbours 3 Fe at 2.05–2.19 Å
F ×1 at 0.8444 0.0000 0.2363; neighbours 3 Fe at 2.05–2.16 Å
F ×1 at 0.8353 0.0000 0.8962; neighbours 3 Fe at 2.04–2.19 Å
F ×1 at 0.8849 0.0000 0.5563; neighbours 1 Mg at 1.93 Å, 3 Fe at 2.12–2.34 Å
F ×1 at 0.9007 0.5000 0.3976; neighbours 3 Fe at 2.03–2.13 Å
F ×1 at 0.9008 0.5000 0.7081; neighbours 2 Mg at 2.09 Å, 2 Fe at 2.22 Å
Volume 405.2 Å³ per formula unit, formation energy -1798 kcal/mol

UAsS
Space group P4/nmm (No. 129), 6 atoms in the conventional cell, origin choice 2
Cell: a = 3.872 Å, c = 8.197 Å
U ×2 at 0.2500 0.2500 0.7161; neighbours 5 S at 2.82–2.85 Å, 4 As at 3.03 Å
As ×2 at 0.7500 0.2500 0.0000; neighbours 4 As at 2.74 Å, 4 U at 3.03 Å
S ×2 at 0.2500 0.2500 0.3682; neighbours 5 U at 2.82–2.85 Å
Volume 61.5 Å³ per formula unit, formation energy -103 kcal/mol
Same arrangement of atoms: USiS

ZnGaH4P2NO8
Space group P1 (No. 1), 68 atoms in the conventional cell
Cell: a = 8.989 Å, b = 9.290 Å, c = 9.412 Å, α = 89.41 °, β = 83.20 °, γ = 82.52 °
Zn: neighbours 4 O at 1.89–1.97 Å
Ga: neighbours 4 O at 1.79–1.84 Å
P: neighbours 4 O at 1.50–1.57 Å
H: neighbours 1 N at 1.02 Å
N: neighbours 4 H at 1.02 Å
O: neighbours 1 P at 1.50–1.57 Å, 0 to 1 Ga at 1.79–1.84 Å, 0 to 1 Zn at 1.89–1.97 Å
Volume 193.4 Å³ per formula unit, formation energy -726 kcal/mol

TlPt3O4
Space group Fm-3m (No. 225), 64 atoms in the conventional cell
Cell: a = 9.610 Å
Tl ×4 at 0.5000 0.0000 0.0000
Tl ×4 at 0.5000 0.0000 0.5000; neighbours 8 O at 2.35 Å
Pt ×24 at 0.0000 0.7500 0.7500; neighbours 4 O at 2.01 Å
O ×32 at 0.6411 0.6411 0.1411; neighbours 3 Pt at 2.01 Å, 1 Tl at 2.35 Å
Volume 110.9 Å³ per formula unit, formation energy -109 kcal/mol
Same arrangement of atoms: TlPd3O4

Ca4LaB3O10
Space group Cm (No. 8), 36 atoms in the conventional cell
Cell: a = 8.132 Å, b = 16.002 Å, c = 3.620 Å, β = 101.44 °
Ca ×4 at 0.7224 0.1815 0.3292; neighbours 8 O at 2.32–2.97 Å
Ca ×4 at 0.8509 0.3858 0.6676; neighbours 6 O at 2.29–2.41 Å
La ×2 at 0.9969 0.0000 0.0013; neighbours 8 O at 2.30–3.11 Å
B ×4 at 0.5380 0.3044 0.9096; neighbours 3 O at 1.37 Å
B ×2 at 0.1097 0.5000 0.2915; neighbours 3 O at 1.38 Å
O ×4 at 0.5285 0.2295 0.7210; neighbours 1 B at 1.37 Å, 4 Ca at 2.33–2.97 Å
O ×4 at 0.8955 0.1480 0.9048; neighbours 1 B at 1.38 Å, 2 Ca at 2.33 Å, 1 La at 2.51 Å
O ×4 at 0.1910 0.1686 0.1085; neighbours 1 B at 1.38 Å, 3 Ca at 2.35–2.52 Å, 1 La at 3.11 Å
O ×2 at 0.6770 0.5000 0.5847; neighbours 2 Ca at 2.29 Å, 2 La at 2.30–2.32 Å
O ×4 at 0.5248 0.0749 0.2430; neighbours 1 B at 1.38 Å, 3 Ca at 2.32–2.37 Å
O ×2 at 0.2829 0.5000 0.3893; neighbours 1 B at 1.38 Å, 2 La at 2.44–2.53 Å, 2 Ca at 2.95 Å
Volume 230.8 Å³ per formula unit, formation energy -1375 kcal/mol